Crystal structure (computed, ±1.5 kcal/mol per atom)

Rb3NpH8O9
Space group C2/c (No. 15), 84 atoms in the conventional cell
Cell: a = 12.116 Å, b = 10.939 Å, c = 7.776 Å, β = 91.64 °
Rb ×8; neighbours 11 O at 2.87–3.48 Å
Rb ×4; neighbours 8 O at 2.91–3.12 Å
Np ×4; neighbours 6 O at 1.88–2.37 Å
H ×8; neighbours 1 O at 0.97 Å
H ×8; neighbours 1 O at 0.97 Å
H ×8; neighbours 1 O at 0.99 Å
H ×8; neighbours 1 O at 1.00 Å
O ×8; neighbours 1 Np at 1.90 Å, 3 Rb at 2.93–3.12 Å
O ×8; neighbours 1 Np at 1.88 Å, 4 Rb at 2.87–3.33 Å
O ×8; neighbours 1 H at 0.97 Å, 1 Np at 2.37 Å, 2 Rb at 3.12–3.42 Å
O ×8; neighbours 2 H at 0.97–0.99 Å, 4 Rb at 2.87–3.10 Å
O ×4; neighbours 2 H at 1.00 Å, 4 Rb at 3.09–3.48 Å
Volume 257.5 Å³ per formula unit, formation energy -825 kcal/mol